# Polymorphs of CoTi3S6 (calculated, from a machine-learned potential, ±6 kJ/mol)

a) P6_322, 166.3 Å³ per formula unit, relative energy 84.8 kJ/mol; a = 5.754 Å, c = 11.599 Å
   Ti (0.000, 0.000, 0.500): 6 S at 2.44 Å
   Ti (0.667, 0.333, 0.003): 6 S at 2.43 Å
   Co (0.667, 0.333, 0.750): 6 S at 2.35 Å
   S (0.995, 0.664, 0.630): 1 Co at 2.35 Å, 3 Ti at 2.43 Å

b) R-3, 167.1 Å³ per formula unit, relative energy 0.0 kJ/mol; a = 5.855 Å, c = 16.888 Å
   Ti (0.000, 0.000, 0.500): 6 S at 2.42 Å
   Ti (0.667, 0.333, 0.503): 6 S at 2.41–2.45 Å
   Co (0.667, 0.333, 0.333): 6 S at 2.38 Å
   S (0.331, 0.333, 0.586): 1 Co at 2.38 Å, 3 Ti at 2.41–2.45 Å

* * *

# Polymorphs of Li2CoTi3O8 (±7 meV/atom)

a) P4_332, 145.5 Å³ per formula unit, relative energy 18 meV/atom; a = 8.349 Å
   Li (0.998, 0.998, 0.998): 4 O at 1.97 Å
   Ti (0.128, 0.122, 0.625): 6 O at 1.91–2.01 Å
   Co (0.125, 0.875, 0.375): 6 O at 2.10 Å
   O (0.106, 0.126, 0.391): 2 Ti at 1.91–1.97 Å, 1 Li at 1.98 Å, 1 Co at 2.10 Å
   O (0.112, 0.612, 0.888): 1 Li at 1.97 Å, 3 Ti at 2.01 Å

b) P6_3, 144.1 Å³ per formula unit, relative energy 44 meV/atom; a = 5.870 Å, c = 9.655 Å
   Li (0.333, 0.667, 0.898): 4 O at 1.96–2.03 Å
   Li (0.000, 0.000, 0.996): 4 O at 1.77–1.92 Å
   Ti (0.210, 0.872, 0.215): 6 O at 1.82–2.15 Å
   Co (0.333, 0.667, 0.491): 6 O at 2.08–2.18 Å
   O (0.162, 0.844, 0.604): 2 Ti at 1.84–2.15 Å, 1 Li at 1.92 Å, 1 Co at 2.08 Å
   O (0.030, 0.518, 0.331): 2 Ti at 1.82–2.12 Å, 1 Li at 1.96 Å, 1 Co at 2.18 Å
   O (0.333, 0.667, 0.108): 3 Ti at 1.98 Å, 1 Li at 2.03 Å
   O (0.000, 0.000, 0.313): 1 Li at 1.77 Å, 3 Ti at 1.97 Å

c) P2_13, 144.5 Å³ per formula unit, relative energy 0 meV/atom; a = 8.330 Å
   Li (0.997, 0.997, 0.997): 4 O at 1.97 Å
   Li (0.124, 0.876, 0.376): 6 O at 2.10–2.12 Å
   Ti (0.136, 0.120, 0.627): 6 O at 1.85–2.06 Å
   Co (0.253, 0.253, 0.253): 4 O at 1.96 Å
   O (0.127, 0.390, 0.108): 2 Ti at 1.91–1.99 Å, 1 Co at 1.96 Å, 1 Li at 2.10 Å
   O (0.139, 0.361, 0.639): 1 Li at 1.97 Å, 3 Ti at 2.01 Å
   O (0.143, 0.859, 0.123): 2 Ti at 1.85–1.95 Å, 2 Li at 1.97–2.12 Å
   O (0.111, 0.611, 0.889): 1 Co at 1.97 Å, 3 Ti at 2.06 Å

d) R32, 146.8 Å³ per formula unit, relative energy 33 meV/atom; a = 5.893 Å, c = 14.639 Å
   Li (0.333, 0.667, 0.789): 4 O at 1.97–2.05 Å
   Ti (0.333, 0.201, 0.667): 6 O at 1.84–2.09 Å
   Co (0.667, 0.333, 0.833): 6 O at 2.09 Å
   O (0.333, 0.667, 0.929): 3 Ti at 2.00 Å, 1 Li at 2.05 Å
   O (0.516, 0.491, 0.740): 2 Ti at 1.84–2.09 Å, 1 Li at 1.97 Å, 1 Co at 2.09 Å

e) R3, 144.8 Å³ per formula unit, relative energy 36 meV/atom; a = 5.917 Å, c = 14.324 Å
   Li (0.000, 0.000, 0.120): 4 O at 1.97–2.01 Å
   Li (0.000, 0.000, 0.501): 6 O at 2.05–2.10 Å
   Ti (0.135, 0.328, 0.335): 6 O at 1.81–2.10 Å
   Co (0.000, 0.000, 0.881): 4 O at 1.96–2.01 Å
   O (0.000, 0.000, 0.260): 3 Ti at 1.99 Å, 1 Li at 2.01 Å
   O (0.000, 0.000, 0.741): 1 Co at 2.01 Å, 3 Ti at 2.03 Å
   O (0.308, 0.157, 0.405): 2 Ti at 1.81–2.03 Å, 2 Li at 1.97–2.10 Å
   O (0.154, 0.306, 0.593): 2 Ti at 1.87–2.10 Å, 1 Co at 1.96 Å, 1 Li at 2.05 Å

* * *

# Polymorphs of Ti2Cu3 (±0.8 kcal/mol)

1) P4/nmm, 68.5 Å³ per formula unit, energy above the lowest 0.0 kcal/mol; a = 3.133 Å, c = 13.964 Å; origin choice 2
   Ti (0.750, 0.750, 0.439): 6 Cu at 2.65–3.15 Å, 8 Ti at 2.79–3.13 Å
   Ti (0.750, 0.750, 0.854): 10 Cu at 2.61–2.65 Å, 4 Ti at 3.13 Å
   Cu (0.750, 0.750, 0.044): 9 Cu at 2.54–3.13 Å, 5 Ti at 2.63–2.65 Å
   Cu (0.750, 0.750, 0.245): 9 Cu at 2.55–3.13 Å, 5 Ti at 2.61–2.71 Å
   Cu (0.750, 0.750, 0.665): 8 Cu at 2.55–3.13 Å, 6 Ti at 2.65–3.15 Å

2) I4/mmm, 69.0 Å³ per formula unit, energy above the lowest 6.0 kcal/mol; a = 3.122 Å, c = 14.155 Å
   Ti (0.000, 0.000, 0.605): 9 Cu at 2.63–2.68 Å, 5 Ti at 2.97–3.12 Å
   Cu (0.000, 0.000, 0.794): 9 Cu at 2.54–3.12 Å, 5 Ti at 2.63–2.68 Å
   Cu (0.500, 0.500, 0.500): 8 Ti at 2.66 Å, 6 Cu at 2.91–3.12 Å

* * *

# Crystal structures (±0.03 eV per atom)

### CuTi2P2O10
Space group P2_1/c (No. 14), 30 atoms in the conventional cell
Cell: a = 7.042 Å, b = 7.767 Å, c = 7.276 Å, β = 119.11 °
Ti ×4; neighbours 6 O at 1.72–2.29 Å
Cu ×2; neighbours 6 O at 1.93–2.35 Å
P ×4; neighbours 4 O at 1.52–1.55 Å
O ×4; neighbours 1 P at 1.52 Å, 1 Ti at 2.02 Å, 1 Cu at 2.35 Å
O ×4; neighbours 1 P at 1.52 Å, 1 Ti at 1.90 Å
O ×4; neighbours 1 P at 1.52 Å, 1 Ti at 1.91 Å
O ×4; neighbours 2 Ti at 1.72–2.29 Å, 1 Cu at 2.01 Å
O ×4; neighbours 1 P at 1.55 Å, 1 Cu at 1.93 Å, 1 Ti at 2.07 Å
Volume 173.9 Å³ per formula unit, formation energy −39.54 eV per formula unit

### CuTiP2O8
Space group P2_1/m (No. 11), 24 atoms in the conventional cell
Cell: a = 4.833 Å, b = 5.856 Å, c = 9.702 Å, β = 90.96 °
Ti ×2; neighbours 6 O at 1.89–2.04 Å
Cu ×2; neighbours 4 O at 1.87–2.05 Å
P ×2; neighbours 4 O at 1.50–1.55 Å
P ×2; neighbours 4 O at 1.49–1.56 Å
O ×2; neighbours 1 P at 1.54 Å, 1 Ti at 1.89 Å
O ×2; neighbours 1 P at 1.50 Å, 1 Cu at 1.87 Å
O ×4; neighbours 1 P at 1.55 Å, 1 Ti at 1.96 Å
O ×4; neighbours 1 P at 1.56 Å, 1 Ti at 2.04 Å, 1 Cu at 2.05 Å
O ×2; neighbours 1 P at 1.52 Å, 1 Ti at 1.89 Å
O ×2; neighbours 1 P at 1.49 Å, 1 Cu at 1.89 Å
Volume 137.3 Å³ per formula unit, formation energy −29.18 eV per formula unit

### Cu3TiP4O16
Space group Pm (No. 6), 24 atoms in the conventional cell
Cell: a = 4.956 Å, b = 5.920 Å, c = 9.786 Å, β = 90.92 °
Ti ×1; neighbours 6 O at 1.85–2.06 Å
Cu ×1; neighbours 4 O at 1.82 Å
Cu ×1; neighbours 4 O at 1.86–1.99 Å
Cu ×1; neighbours 4 O at 1.82 Å
P ×1; neighbours 4 O at 1.53–1.55 Å
P ×1; neighbours 4 O at 1.51–1.56 Å
P ×1; neighbours 4 O at 1.51–1.55 Å
P ×1; neighbours 4 O at 1.51–1.56 Å
O ×1; neighbours 1 P at 1.55 Å, 1 Ti at 1.85 Å
O ×2; neighbours 1 P at 1.53 Å, 1 Cu at 1.83 Å
O ×1; neighbours 1 P at 1.51 Å, 1 Cu at 1.86 Å
O ×1; neighbours 1 P at 1.54 Å, 1 Cu at 1.82 Å
O ×2; neighbours 1 P at 1.56 Å, 1 Cu at 1.99 Å, 1 Ti at 2.06 Å
O ×1; neighbours 1 P at 1.51 Å, 1 Cu at 1.82 Å
O ×1; neighbours 1 P at 1.51 Å, 1 Cu at 1.86 Å
O ×2; neighbours 1 P at 1.55 Å, 1 Cu at 1.83 Å
O ×1; neighbours 1 P at 1.51 Å, 1 Ti at 1.91 Å
O ×1; neighbours 1 P at 1.53 Å, 1 Cu at 1.83 Å
O ×2; neighbours 1 P at 1.56 Å, 1 Ti at 1.95 Å
O ×1; neighbours 1 P at 1.53 Å, 1 Cu at 1.82 Å
Volume 287.1 Å³ per formula unit, formation energy −48.09 eV per formula unit

### CuTi2P3O12
Space group R-3c (No. 167), 108 atoms in the conventional cell
Cell: a = 8.515 Å, c = 21.038 Å
Ti ×12; neighbours 6 O at 1.89–1.97 Å
Cu ×6; neighbours 6 O at 2.31 Å
P ×18; neighbours 4 O at 1.53 Å
O ×36; neighbours 1 P at 1.53 Å, 1 Ti at 1.89 Å
O ×36; neighbours 1 P at 1.53 Å, 1 Ti at 1.97 Å, 1 Cu at 2.31 Å
Volume 220.1 Å³ per formula unit, formation energy −47.32 eV per formula unit

### CuTi3V2P6O24
Space group P1 (No. 1), 36 atoms in the conventional cell
Cell: a = 8.391 Å, b = 8.406 Å, c = 8.461 Å, α = 60.82 °, β = 60.49 °, γ = 61.17 °
Ti ×1; neighbours 6 O at 1.84–2.02 Å
Ti ×1; neighbours 6 O at 1.87–2.03 Å
Ti ×1; neighbours 6 O at 1.85–2.07 Å
V ×1; neighbours 6 O at 2.10–2.18 Å
V ×1; neighbours 6 O at 2.15–2.20 Å
Cu ×1; neighbours 6 O at 1.90–2.22 Å
P ×1; neighbours 4 O at 1.47–1.55 Å
P ×1; neighbours 4 O at 1.48–1.55 Å
P ×1; neighbours 4 O at 1.47–1.55 Å
P ×1; neighbours 4 O at 1.52–1.54 Å
P ×1; neighbours 4 O at 1.50–1.54 Å
P ×1; neighbours 4 O at 1.50–1.54 Å
O ×1; neighbours 1 P at 1.55 Å, 1 Ti at 1.85 Å
O ×1; neighbours 1 P at 1.55 Å, 1 Ti at 1.85 Å
O ×1; neighbours 1 P at 1.55 Å, 1 Ti at 1.85 Å
O ×1; neighbours 1 P at 1.55 Å, 1 Ti at 2.03 Å, 1 V at 2.15 Å
O ×1; neighbours 1 P at 1.47 Å, 1 Cu at 1.99 Å
O ×1; neighbours 1 P at 1.55 Å, 1 Ti at 2.00 Å, 1 V at 2.17 Å
O ×1; neighbours 1 P at 1.55 Å, 1 Ti at 2.02 Å, 1 V at 2.18 Å
O ×1; neighbours 1 P at 1.55 Å, 1 Ti at 2.02 Å, 1 V at 2.19 Å
O ×1; neighbours 1 P at 1.53 Å, 1 Ti at 1.88 Å
O ×1; neighbours 1 P at 1.55 Å, 1 Ti at 1.98 Å, 1 V at 2.20 Å
O ×1; neighbours 1 P at 1.52 Å, 1 Cu at 2.00 Å, 1 V at 2.16 Å
O ×1; neighbours 1 P at 1.54 Å, 1 Ti at 1.87 Å
O ×1; neighbours 1 P at 1.48 Å, 1 Cu at 1.90 Å
O ×1; neighbours 1 P at 1.55 Å, 1 Ti at 2.01 Å, 1 V at 2.16 Å
O ×1; neighbours 1 P at 1.54 Å, 1 Ti at 2.07 Å, 1 V at 2.17 Å
O ×1; neighbours 1 P at 1.47 Å, 1 Cu at 1.99 Å
O ×1; neighbours 1 P at 1.54 Å, 1 Ti at 2.04 Å, 1 V at 2.19 Å
O ×1; neighbours 1 P at 1.50 Å, 1 V at 2.12 Å, 1 Cu at 2.17 Å
O ×1; neighbours 1 P at 1.54 Å, 1 Ti at 2.06 Å, 1 V at 2.15 Å
O ×1; neighbours 1 P at 1.54 Å, 1 Ti at 1.87 Å
O ×1; neighbours 1 P at 1.50 Å, 1 V at 2.10 Å, 1 Cu at 2.22 Å
O ×1; neighbours 1 P at 1.53 Å, 1 Ti at 1.84 Å
O ×1; neighbours 1 P at 1.53 Å, 1 Ti at 1.86 Å
O ×1; neighbours 1 P at 1.53 Å, 1 Ti at 1.84 Å
Volume 429.9 Å³ per formula unit, formation energy −93.81 eV per formula unit

### Cu2Ti3VP6O24
Space group R3 (No. 146), 108 atoms in the conventional cell
Cell: a = 8.499 Å, c = 20.947 Å
Ti ×3; neighbours 6 O at 1.89–1.97 Å
Ti ×3; neighbours 6 O at 1.89–1.96 Å
Ti ×3; neighbours 6 O at 1.88–1.97 Å
V ×3; neighbours 6 O at 1.88–1.94 Å
Cu ×3; neighbours 6 O at 2.28–2.30 Å
Cu ×3; neighbours 6 O at 2.29 Å
P ×9; neighbours 4 O at 1.52 Å
P ×9; neighbours 4 O at 1.52 Å
O ×9; neighbours 1 P at 1.53 Å, 1 Ti at 1.88 Å
O ×9; neighbours 1 P at 1.53 Å, 1 Ti at 1.96 Å, 1 Cu at 2.30 Å
O ×9; neighbours 1 P at 1.52 Å, 1 V at 1.88 Å
O ×9; neighbours 1 P at 1.53 Å, 1 Ti at 1.97 Å, 1 Cu at 2.29 Å
O ×9; neighbours 1 P at 1.52 Å, 1 Ti at 1.89 Å
O ×9; neighbours 1 P at 1.53 Å, 1 V at 1.94 Å, 1 Cu at 2.28 Å
O ×9; neighbours 1 P at 1.53 Å, 1 Ti at 1.97 Å, 1 Cu at 2.30 Å
O ×9; neighbours 1 P at 1.53 Å, 1 Ti at 1.89 Å
Volume 436.8 Å³ per formula unit, formation energy −91.81 eV per formula unit

### Cu2Ti3WP6O24
Space group P1 (No. 1), 36 atoms in the conventional cell
Cell: a = 8.571 Å, b = 8.577 Å, c = 8.664 Å, α = 60.46 °, β = 60.53 °, γ = 60.14 °
Ti ×1; neighbours 6 O at 1.88–2.01 Å
Ti ×1; neighbours 6 O at 1.87–2.02 Å
Ti ×1; neighbours 6 O at 1.87–2.05 Å
Cu ×1; neighbours 3 O at 1.94–2.47 Å
Cu ×1; neighbours 2 O at 1.97 Å
P ×1; neighbours 4 O at 1.51–1.55 Å
P ×1; neighbours 4 O at 1.52 Å
P ×1; neighbours 4 O at 1.52–1.55 Å
P ×1; neighbours 4 O at 1.52–1.53 Å
P ×1; neighbours 4 O at 1.52–1.56 Å
P ×1; neighbours 4 O at 1.52–1.54 Å
W ×1; neighbours 6 O at 1.97–2.08 Å
O ×1; neighbours 1 P at 1.53 Å, 1 Ti at 1.87 Å
O ×1; neighbours 1 P at 1.52 Å, 1 Ti at 1.92 Å
O ×1; neighbours 1 P at 1.53 Å, 1 Ti at 1.92 Å
O ×1; neighbours 1 P at 1.55 Å, 1 Cu at 1.95 Å, 1 Ti at 2.02 Å
O ×1; neighbours 1 P at 1.51 Å, 1 W at 2.00 Å
O ×1; neighbours 1 P at 1.52 Å, 1 Ti at 1.90 Å
O ×1; neighbours 1 P at 1.52 Å, 1 Ti at 1.91 Å
O ×1; neighbours 1 P at 1.52 Å, 1 Ti at 1.95 Å
O ×1; neighbours 1 P at 1.53 Å, 1 Ti at 1.87 Å
O ×1; neighbours 1 P at 1.55 Å, 1 Cu at 1.98 Å, 1 Ti at 2.01 Å
O ×1; neighbours 1 P at 1.53 Å, 1 W at 1.99 Å
O ×1; neighbours 1 P at 1.52 Å, 1 Ti at 1.92 Å
O ×1; neighbours 1 P at 1.53 Å, 1 W at 1.97 Å
O ×1; neighbours 1 P at 1.52 Å, 1 Ti at 1.95 Å, 1 Cu at 2.47 Å
O ×1; neighbours 1 P at 1.52 Å, 1 Ti at 1.92 Å
O ×1; neighbours 1 P at 1.53 Å, 1 W at 1.98 Å
O ×1; neighbours 1 P at 1.52 Å, 1 Ti at 1.95 Å
O ×1; neighbours 1 P at 1.56 Å, 1 Cu at 1.94 Å, 1 W at 2.08 Å
O ×1; neighbours 1 P at 1.54 Å, 1 Cu at 1.97 Å, 1 Ti at 2.05 Å
O ×1; neighbours 1 P at 1.52 Å, 1 Ti at 1.94 Å
O ×1; neighbours 1 P at 1.53 Å, 1 W at 1.97 Å
O ×1; neighbours 1 P at 1.52 Å, 1 Ti at 1.88 Å
O ×1; neighbours 1 P at 1.52 Å, 1 Ti at 1.89 Å
O ×1; neighbours 1 P at 1.52 Å, 1 Ti at 1.91 Å
Volume 454.2 Å³ per formula unit, formation energy −89.85 eV per formula unit

### ZnCuTiP3O12
Space group R3c (No. 161), 108 atoms in the conventional cell
Cell: a = 8.451 Å, c = 20.347 Å
Ti ×6; neighbours 6 O at 1.85–2.02 Å
Zn ×6; neighbours 6 O at 2.10–2.16 Å
Cu ×6; neighbours 6 O at 1.90–1.98 Å
P ×18; neighbours 4 O at 1.50–1.55 Å
O ×18; neighbours 1 P at 1.50 Å, 1 Cu at 1.90 Å
O ×18; neighbours 1 P at 1.55 Å, 1 Ti at 2.02 Å, 1 Zn at 2.16 Å
O ×18; neighbours 1 P at 1.54 Å, 1 Cu at 1.98 Å, 1 Zn at 2.10 Å
O ×18; neighbours 1 P at 1.54 Å, 1 Ti at 1.85 Å
Volume 209.7 Å³ per formula unit, formation energy −40.66 eV per formula unit

* * *

# Polymorphs of Mg6CuTiO8 (±7 meV/atom)

1) P4/mmm, 150.8 Å³ per formula unit, energy above the lowest 6 meV/atom; a = 4.182 Å, c = 8.621 Å
   Mg: 6 O at 2.01–2.19 Å
   Ti: 6 O at 2.09–2.12 Å
   Cu: 6 O at 2.09–2.30 Å
   O: 2 to 6 Mg at 2.01–2.19 Å, 0 to 2 Cu at 2.09–2.30 Å, 0 to 2 Ti at 2.09–2.12 Å
2) P4/mmm, 152.6 Å³ per formula unit, energy above the lowest 0 meV/atom; a = 4.216 Å, c = 8.584 Å
   Mg: 6 O at 2.04–2.26 Å
   Ti: 6 O at 1.94–2.11 Å
   Cu: 6 O at 2.11–2.36 Å
   O: 0 to 2 Ti at 1.94–2.11 Å, 4 to 6 Mg at 2.04–2.26 Å, 0 to 2 Cu at 2.11–2.36 Å

* * *

# Polymorphs of Mg6TiCu

a) Amm2, 159.6 Å³ per formula unit, energy above the lowest 0 meV/atom; a = 4.846 Å, b = 6.069 Å, c = 10.851 Å
   Mg (0.000, 0.742, 0.085): 2 Cu at 2.90–3.32 Å, 8 Mg at 2.93–3.14 Å, 2 Ti at 3.02 Å
   Mg (0.000, 0.000, 0.329): 10 Mg at 2.99–3.14 Å, 2 Cu at 3.04 Å
   Mg (0.500, 0.258, 0.420): 8 Mg at 2.94–3.16 Å, 2 Ti at 2.98–3.24 Å, 2 Cu at 3.05 Å
   Mg (0.500, 0.000, 0.167): 10 Mg at 2.99–3.16 Å, 2 Ti at 3.04 Å
   Ti (0.500, 0.500, 0.181): 2 Cu at 2.83 Å, 10 Mg at 2.98–3.24 Å
   Cu (0.000, 0.500, 0.315): 2 Ti at 2.83 Å, 10 Mg at 2.90–3.32 Å

b) Amm2, 158.9 Å³ per formula unit, energy above the lowest 10 meV/atom; a = 4.823 Å, b = 6.023 Å, c = 10.938 Å
   Mg (0.500, 0.252, 0.425): 2 Cu at 2.95–3.29 Å, 8 Mg at 2.98–3.09 Å, 2 Ti at 3.10–3.14 Å
   Mg (0.000, 0.749, 0.085): 8 Mg at 2.94–3.30 Å, 2 Cu at 2.96 Å, 2 Ti at 3.01 Å
   Mg (0.000, 0.000, 0.316): 10 Mg at 2.94–3.30 Å, 2 Cu at 2.96 Å
   Mg (0.000, 0.500, 0.329): 2 Ti at 2.93 Å, 10 Mg at 3.02–3.18 Å
   Ti (0.500, 0.500, 0.176): 10 Mg at 2.93–3.14 Å, 2 Cu at 3.02 Å
   Cu (0.500, 0.000, 0.158): 10 Mg at 2.95–3.29 Å, 2 Ti at 3.02 Å